Crystal structures (computed, machine-learned potential, ±5 kJ/mol per atom)

### CH6ClN3O
Space group P2_12_12_1 (No. 19), 48 atoms in the conventional cell
Cell: a = 4.615 Å, b = 7.517 Å, c = 12.908 Å
H ×4 at 0.5382 0.4632 0.9877; neighbours 1 N at 1.03 Å
H ×4 at 0.6974 0.6054 0.0734; neighbours 1 N at 1.04 Å
H ×4 at 0.3417 0.5703 0.0813; neighbours 1 N at 1.04 Å
H ×4 at 0.8150 0.3428 0.1340; neighbours 1 N at 1.02 Å
H ×4 at 0.1149 0.0301 0.6695; neighbours 1 N at 1.01 Å
H ×4 at 0.7156 0.0705 0.1968; neighbours 1 N at 1.01 Å
C ×4 at 0.0844 0.7736 0.6248; neighbours 1 O at 1.24 Å, 2 N at 1.33–1.38 Å
N ×4 at 0.9629 0.4902 0.5628; neighbours 3 H at 1.03 Å, 1 N at 1.42 Å
N ×4 at 0.5987 0.3714 0.1339; neighbours 1 H at 1.02 Å, 1 C at 1.38 Å, 1 N at 1.42 Å
N ×4 at 0.9779 0.9260 0.6604; neighbours 2 H at 1.01 Å, 1 C at 1.33 Å
Cl ×4 at 0.0328 0.7467 0.1431
O ×4 at 0.1707 0.2440 0.0864; neighbours 1 C at 1.24 Å
Volume 111.9 Å³ per formula unit, formation energy -527 kJ/mol

---

### C3H10ClNO4
Space group P2_1/m (No. 11), 38 atoms in the conventional cell
Cell: a = 5.422 Å, b = 8.531 Å, c = 7.530 Å, β = 103.74 °
H ×4 at 0.0545 0.4960 0.2689; neighbours 1 C at 1.10 Å
H ×4 at 0.7754 0.3988 0.1451; neighbours 1 C at 1.09 Å
H ×2 at 0.9823 0.7500 0.0320; neighbours 1 C at 1.09 Å
H ×2 at 0.2374 0.2500 0.3631; neighbours 1 N at 1.03 Å
H ×4 at 0.2931 0.3557 0.0846; neighbours 1 C at 1.09 Å
H ×4 at 0.1380 0.8879 0.6114; neighbours 1 C at 1.09 Å
C ×2 at 0.8207 0.7500 0.9149; neighbours 3 H at 1.09 Å, 1 N at 1.48 Å
C ×4 at 0.0677 0.6073 0.7349; neighbours 3 H at 1.09 Å, 1 N at 1.48 Å
N ×2 at 0.9174 0.7500 0.7463; neighbours 1 H at 1.03 Å, 3 C at 1.48 Å
Cl ×2 at 0.5213 0.7500 0.2918; neighbours 4 O at 1.43–1.45 Å
O ×2 at 0.7944 0.7500 0.3294; neighbours 1 Cl at 1.44 Å
O ×4 at 0.5779 0.1134 0.8108; neighbours 1 Cl at 1.43 Å
O ×2 at 0.4467 0.7500 0.4646; neighbours 1 Cl at 1.45 Å
Volume 169.2 Å³ per formula unit, formation energy -438 kJ/mol

---

### C4H12ClNO4
Space group Pbcm (No. 57), 88 atoms in the conventional cell
Cell: a = 5.696 Å, b = 11.472 Å, c = 11.763 Å
H ×8 at 0.7588 0.1245 0.4653; neighbours 1 C at 1.09 Å
H ×8 at 0.7593 0.2477 0.3722; neighbours 1 C at 1.08 Å
H ×8 at 0.9812 0.1385 0.3596; neighbours 1 C at 1.09 Å
H ×8 at 0.0553 0.1065 0.6096; neighbours 1 C at 1.08 Å
H ×8 at 0.2736 0.1178 0.5014; neighbours 1 C at 1.08 Å
H ×8 at 0.2795 0.2141 0.6210; neighbours 1 C at 1.10 Å
C ×8 at 0.8665 0.1860 0.0826; neighbours 3 H at 1.08–1.09 Å, 1 N at 1.49 Å
C ×8 at 0.1675 0.1651 0.9379; neighbours 3 H at 1.08–1.10 Å, 1 N at 1.49 Å
N ×4 at 0.9832 0.7500 0.5000; neighbours 4 C at 1.49 Å
Cl ×4 at 0.4306 0.0158 0.2500; neighbours 4 O at 1.43 Å
O ×8 at 0.3345 0.5378 0.6490; neighbours 1 Cl at 1.45 Å
O ×4 at 0.3187 0.9965 0.7500; neighbours 1 Cl at 1.43 Å
O ×4 at 0.3693 0.1380 0.2500; neighbours 1 Cl at 1.45 Å
Volume 192.2 Å³ per formula unit, formation energy -464 kJ/mol

---

### C4H6Cl2N2OP2
Space group P-1 (No. 2), 68 atoms in the conventional cell
Cell: a = 7.133 Å, b = 9.830 Å, c = 13.253 Å, α = 71.57 °, β = 88.08 °, γ = 72.15 °
P ×2 at 0.3537 0.6109 0.4243; neighbours 1 N at 1.70 Å, 2 C at 1.86–1.92 Å
P ×2 at 0.2427 0.3373 0.5408; neighbours 1 N at 1.70 Å, 1 C at 1.83 Å, 1 Cl at 2.08 Å
P ×2 at 0.0572 0.7131 0.1289; neighbours 1 N at 1.71 Å, 1 C at 1.84 Å, 1 Cl at 2.08 Å
P ×2 at 0.1553 0.9593 0.9368; neighbours 1 N at 1.69 Å, 2 C at 1.86–1.92 Å
H ×2 at 0.3715 0.2898 0.2920; neighbours 1 C at 1.09 Å
H ×2 at 0.1115 0.9967 0.3836; neighbours 1 C at 1.09 Å
H ×2 at 0.9568 0.1459 0.6464; neighbours 1 C at 1.09 Å
H ×2 at 0.6498 0.1441 0.2113; neighbours 1 C at 1.09 Å
H ×2 at 0.1479 0.3160 0.3551; neighbours 1 C at 1.09 Å
H ×2 at 0.6888 0.6953 0.1141; neighbours 1 C at 1.09 Å
H ×2 at 0.3709 0.2450 0.0251; neighbours 1 C at 1.09 Å
H ×2 at 0.2176 0.4320 0.9596; neighbours 1 C at 1.09 Å
H ×2 at 0.1467 0.8378 0.7277; neighbours 1 C at 1.09 Å
H ×2 at 0.9925 0.1232 0.5186; neighbours 1 C at 1.09 Å
H ×2 at 0.6851 0.3237 0.1809; neighbours 1 C at 1.09 Å
H ×2 at 0.6797 0.8690 0.6167; neighbours 1 C at 1.09 Å
C ×2 at 0.7435 0.6849 0.0384; neighbours 3 H at 1.09 Å, 1 N at 1.47 Å
C ×2 at 0.9887 0.7481 0.9186; neighbours 1 O at 1.22 Å, 2 N at 1.38 Å
C ×2 at 0.1035 0.8824 0.4157; neighbours 3 H at 1.09 Å, 1 N at 1.47 Å
C ×2 at 0.1030 0.8962 0.0794; neighbours 1 Cl at 1.77 Å, 3 P at 1.84–1.92 Å
C ×2 at 0.3034 0.2502 0.3654; neighbours 3 H at 1.09 Å, 1 N at 1.47 Å
C ×2 at 0.6279 0.5380 0.4383; neighbours 1 Cl at 1.77 Å, 3 P at 1.83–1.92 Å
C ×2 at 0.2408 0.7969 0.8006; neighbours 3 H at 1.09 Å, 1 N at 1.47 Å
C ×2 at 0.4045 0.8095 0.5222; neighbours 1 O at 1.22 Å, 2 N at 1.38 Å
N ×2 at 0.6035 0.7248 0.5472; neighbours 2 C at 1.40–1.47 Å, 1 P at 1.70 Å
N ×2 at 0.3030 0.7762 0.4507; neighbours 2 C at 1.38–1.47 Å, 1 P at 1.70 Å
N ×2 at 0.0851 0.2592 0.9815; neighbours 2 C at 1.40–1.47 Å, 1 P at 1.71 Å
N ×2 at 0.1264 0.8243 0.8904; neighbours 2 C at 1.38–1.47 Å, 1 P at 1.69 Å
Cl ×2 at 0.2812 0.9044 0.1653; neighbours 1 C at 1.77 Å
Cl ×2 at 0.6688 0.4270 0.8906; neighbours 1 P at 2.08 Å
Cl ×2 at 0.6725 0.8374 0.3154; neighbours 1 P at 2.08 Å
Cl ×2 at 0.2662 0.5327 0.6652; neighbours 1 C at 1.77 Å
O ×2 at 0.6741 0.0905 0.4405; neighbours 1 C at 1.22 Å
O ×2 at 0.9392 0.6879 0.8614; neighbours 1 C at 1.22 Å
Volume 209.3 Å³ per formula unit, formation energy -409 kJ/mol

---

### C2H6Cl2NO4PS2
Space group P2_1/c (No. 14), 144 atoms in the conventional cell
Cell: a = 23.546 Å, b = 7.569 Å, c = 10.651 Å, β = 102.98 °
P ×4 at 0.6957 0.2161 0.9606; neighbours 1 N at 1.75 Å, 2 Cl at 2.04 Å
P ×4 at 0.8040 0.7497 0.0501; neighbours 1 N at 1.75 Å, 2 Cl at 2.05–2.06 Å
H ×4 at 0.8511 0.1450 0.3992; neighbours 1 C at 1.09 Å
H ×4 at 0.5427 0.1922 0.4616; neighbours 1 C at 1.09 Å
H ×4 at 0.0796 0.3407 0.1781; neighbours 1 C at 1.09 Å
H ×4 at 0.5105 0.0978 0.9052; neighbours 1 C at 1.09 Å
H ×4 at 0.0422 0.3682 0.6613; neighbours 1 C at 1.09 Å
H ×4 at 0.0040 0.1669 0.6793; neighbours 1 C at 1.09 Å
H ×4 at 0.9281 0.3744 0.9710; neighbours 1 C at 1.09 Å
H ×4 at 0.1117 0.6837 0.4987; neighbours 1 C at 1.09 Å
H ×4 at 0.6890 0.8241 0.7668; neighbours 1 C at 1.09 Å
H ×4 at 0.3870 0.1737 0.3105; neighbours 1 C at 1.09 Å
H ×4 at 0.5137 0.7979 0.6816; neighbours 1 C at 1.09 Å
H ×4 at 0.3574 0.1447 0.7093; neighbours 1 C at 1.09 Å
C ×4 at 0.3546 0.2862 0.7257; neighbours 3 H at 1.09 Å, 1 S at 1.75 Å
C ×4 at 0.8861 0.3254 0.9821; neighbours 3 H at 1.09 Å, 1 S at 1.75 Å
C ×4 at 0.4771 0.7719 0.1217; neighbours 3 H at 1.09 Å, 1 S at 1.75 Å
C ×4 at 0.9548 0.7372 0.7961; neighbours 3 H at 1.09 Å, 1 S at 1.75 Å
S ×4 at 0.3704 0.1103 0.0903; neighbours 2 O at 1.43 Å, 1 N at 1.70 Å, 1 C at 1.75 Å
S ×4 at 0.8687 0.4225 0.1180; neighbours 2 O at 1.43 Å, 1 N at 1.71 Å, 1 C at 1.75 Å
S ×4 at 0.4275 0.7039 0.7205; neighbours 2 O at 1.42 Å, 1 N at 1.71 Å, 1 C at 1.75 Å
S ×4 at 0.0609 0.2434 0.3716; neighbours 2 O at 1.42 Å, 1 N at 1.71 Å, 1 C at 1.75 Å
N ×4 at 0.1282 0.1453 0.4078; neighbours 2 S at 1.71 Å, 1 P at 1.75 Å
N ×4 at 0.6323 0.3902 0.3788; neighbours 2 S at 1.70 Å, 1 P at 1.75 Å
Cl ×4 at 0.2762 0.6669 0.1886; neighbours 1 P at 2.05 Å
Cl ×4 at 0.1906 0.1134 0.1142; neighbours 1 P at 2.06 Å
Cl ×4 at 0.6606 0.4318 0.0301; neighbours 1 P at 2.04 Å
Cl ×4 at 0.8177 0.5395 0.6737; neighbours 1 P at 2.05 Å
O ×4 at 0.0219 0.1211 0.4101; neighbours 1 S at 1.43 Å
O ×4 at 0.3234 0.1392 0.9811; neighbours 1 S at 1.43 Å
O ×4 at 0.5907 0.3729 0.7447; neighbours 1 S at 1.42 Å
O ×4 at 0.4285 0.1517 0.0823; neighbours 1 S at 1.43 Å
O ×4 at 0.9130 0.3818 0.2296; neighbours 1 S at 1.43 Å
O ×4 at 0.4488 0.5768 0.8189; neighbours 1 S at 1.43 Å
O ×4 at 0.0685 0.0858 0.9291; neighbours 1 S at 1.42 Å
O ×4 at 0.1909 0.8890 0.3814; neighbours 1 S at 1.43 Å
Volume 231.2 Å³ per formula unit, formation energy -1015 kJ/mol

---

### C3H9ClNO4PS2
Space group P2_1/c (No. 14), 84 atoms in the conventional cell
Cell: a = 5.503 Å, b = 21.414 Å, c = 9.333 Å, β = 121.65 °
P ×4 at 0.2706 0.4276 0.7999; neighbours 1 N at 1.75 Å, 1 C at 1.81 Å, 1 Cl at 2.08 Å
H ×4 at 0.6231 0.9106 0.4236; neighbours 1 C at 1.09 Å
H ×4 at 0.9724 0.5669 0.7630; neighbours 1 C at 1.09 Å
H ×4 at 0.3643 0.2944 0.2267; neighbours 1 C at 1.09 Å
H ×4 at 0.4910 0.8457 0.4826; neighbours 1 C at 1.09 Å
H ×4 at 0.1816 0.2569 0.7890; neighbours 1 C at 1.09 Å
H ×4 at 0.8670 0.6454 0.0651; neighbours 1 C at 1.09 Å
H ×4 at 0.9598 0.7560 0.4316; neighbours 1 C at 1.09 Å
H ×4 at 0.2578 0.4693 0.4363; neighbours 1 C at 1.09 Å
H ×4 at 0.6473 0.6052 0.6096; neighbours 1 C at 1.08 Å
C ×4 at 0.6660 0.8785 0.5252; neighbours 3 H at 1.09 Å, 1 P at 1.81 Å
C ×4 at 0.1796 0.0749 0.8705; neighbours 3 H at 1.08 Å, 1 S at 1.75 Å
C ×4 at 0.2316 0.2527 0.1930; neighbours 3 H at 1.09 Å, 1 S at 1.75 Å
S ×4 at 0.9882 0.1120 0.9476; neighbours 2 O at 1.43 Å, 1 N at 1.70 Å, 1 C at 1.75 Å
S ×4 at 0.5552 0.8078 0.8071; neighbours 2 O at 1.43 Å, 1 N at 1.71 Å, 1 C at 1.75 Å
N ×4 at 0.2360 0.1277 0.1520; neighbours 2 S at 1.70 Å, 1 P at 1.75 Å
Cl ×4 at 0.6831 0.4607 0.8921; neighbours 1 P at 2.08 Å
O ×4 at 0.4903 0.3005 0.5566; neighbours 1 S at 1.43 Å
O ×4 at 0.3134 0.6836 0.1416; neighbours 1 S at 1.43 Å
O ×4 at 0.2044 0.9319 0.0492; neighbours 1 S at 1.43 Å
O ×4 at 0.1187 0.6706 0.6352; neighbours 1 S at 1.43 Å
Volume 234.1 Å³ per formula unit, formation energy -1006 kJ/mol

---

### Sn2H32C11PN3Cl2O
Space group Pnma (No. 62), 208 atoms in the conventional cell
Cell: a = 12.594 Å, b = 11.708 Å, c = 14.354 Å
Sn ×4 at 0.7129 0.2500 0.4217; neighbours 3 C at 2.12 Å, 1 O at 2.20 Å, 1 Cl at 2.65 Å
Sn ×4 at 0.4367 0.2500 0.4641; neighbours 3 C at 2.12 Å, 2 Cl at 2.46–2.98 Å
P ×4 at 0.9323 0.2500 0.5874; neighbours 1 O at 1.50 Å, 3 N at 1.63 Å
H ×8 at 0.7104 0.0280 0.3707; neighbours 1 C at 1.09 Å
H ×8 at 0.8033 0.1040 0.3019; neighbours 1 C at 1.09 Å
H ×8 at 0.8369 0.0640 0.4177; neighbours 1 C at 1.09 Å
H ×8 at 0.4495 0.0444 0.3824; neighbours 1 C at 1.09 Å
H ×8 at 0.3465 0.0428 0.4684; neighbours 1 C at 1.09 Å
H ×8 at 0.3236 0.1048 0.3571; neighbours 1 C at 1.09 Å
H ×8 at 0.6001 0.3254 0.5679; neighbours 1 C at 1.09 Å
H ×8 at 0.0395 0.0163 0.7154; neighbours 1 C at 1.09 Å
H ×8 at 0.1015 0.1451 0.6806; neighbours 1 C at 1.09 Å
H ×8 at 0.0147 0.1436 0.7786; neighbours 1 C at 1.09 Å
H ×8 at 0.8585 0.9839 0.6889; neighbours 1 C at 1.09 Å
H ×8 at 0.8124 0.1102 0.7433; neighbours 1 C at 1.09 Å
H ×8 at 0.7808 0.0827 0.6248; neighbours 1 C at 1.09 Å
H ×8 at 0.1657 0.1456 0.4816; neighbours 1 C at 1.09 Å
H ×8 at 0.0494 0.0716 0.5153; neighbours 1 C at 1.08 Å
H ×8 at 0.0531 0.1456 0.4070; neighbours 1 C at 1.09 Å
C ×4 at 0.5906 0.2500 0.5239; neighbours 2 H at 1.09 Å, 2 Sn at 2.12 Å
C ×8 at 0.8416 0.0743 0.6779; neighbours 3 H at 1.09 Å, 1 N at 1.46 Å
C ×8 at 0.0791 0.1468 0.4797; neighbours 3 H at 1.08 Å, 1 N at 1.46 Å
C ×8 at 0.0289 0.1085 0.7091; neighbours 3 H at 1.09 Å, 1 N at 1.46 Å
C ×8 at 0.7730 0.0922 0.3723; neighbours 3 H at 1.09 Å, 1 Sn at 2.12 Å
C ×8 at 0.3824 0.0908 0.4115; neighbours 3 H at 1.09 Å, 1 Sn at 2.12 Å
N ×8 at 0.9392 0.1303 0.6471; neighbours 2 C at 1.46 Å, 1 P at 1.65 Å
N ×4 at 0.0418 0.2500 0.5264; neighbours 2 C at 1.46 Å, 1 P at 1.63 Å
Cl ×4 at 0.5655 0.2500 0.2902; neighbours 2 Sn at 2.65–2.98 Å
Cl ×4 at 0.3284 0.2500 0.6065; neighbours 1 Sn at 2.46 Å
O ×4 at 0.8280 0.2500 0.5374; neighbours 1 P at 1.50 Å, 1 Sn at 2.20 Å
Volume 529.2 Å³ per formula unit, formation energy -1279 kJ/mol

---

### ZnH5CPNClO3
Space group P2_1/c (No. 14), 52 atoms in the conventional cell
Cell: a = 4.713 Å, b = 15.547 Å, c = 8.109 Å, β = 107.17 °
Zn ×4 at 0.4169 0.1794 0.3304; neighbours 3 O at 1.93–1.96 Å, 1 Cl at 2.25 Å
P ×4 at 0.0512 0.1631 0.5875; neighbours 3 O at 1.52 Å, 1 C at 1.82 Å
H ×4 at 0.9558 0.1365 0.9212; neighbours 1 N at 1.02 Å
H ×4 at 0.6169 0.1484 0.7856; neighbours 1 N at 1.03 Å
H ×4 at 0.7183 0.0549 0.8824; neighbours 1 N at 1.03 Å
H ×4 at 0.0868 0.0290 0.7424; neighbours 1 C at 1.09 Å
H ×4 at 0.7322 0.0406 0.5929; neighbours 1 C at 1.09 Å
C ×4 at 0.9092 0.0747 0.6867; neighbours 2 H at 1.09 Å, 1 N at 1.49 Å, 1 P at 1.82 Å
N ×4 at 0.7930 0.1062 0.8272; neighbours 3 H at 1.02 Å, 1 C at 1.49 Å
Cl ×4 at 0.4414 0.0854 0.1244; neighbours 1 Zn at 2.25 Å
O ×4 at 0.2138 0.1201 0.4738; neighbours 1 P at 1.52 Å, 1 Zn at 1.94 Å
O ×4 at 0.2644 0.2905 0.2398; neighbours 1 P at 1.52 Å, 1 Zn at 1.93 Å
O ×4 at 0.7925 0.2192 0.4909; neighbours 1 P at 1.52 Å, 1 Zn at 1.96 Å
Volume 141.9 Å³ per formula unit, formation energy -1428 kJ/mol